Lowest-energy products of mixtures of solids, 0 K (calculated, machine-learned potential)

3 SiBr4 + 4 Al = 3 Si + 4 AlBr3
Formation energies (kJ/mol): SiBr4 -450; Al 0; Si 0; AlBr3 -497.
ΔE = 3×(0) + 4×(-497) − 3×(-450) − 4×(0) = -638 ± 40 kJ/mol

DyF3 + Th: no products of lower energy found

LuN + BN: no products of lower energy found

HgS + In2S3 = HgIn2S4
Formation energies (kJ/mol): HgS -48.6; In2S3 -357.7; HgIn2S4 -429.1.
ΔE = 1×(-429.1) − 1×(-48.6) − 1×(-357.7) ≈ -23 ± 15 kJ/mol

BaBr2 + Bi: no products of lower energy found

4 NiO + 2 B2O3 = Ni3B2O6 + NiB2O4
Formation energies (kJ/mol): NiO -237.31; B2O3 -1294.84; Ni3B2O6 -2060.95; NiB2O4 -1564.42.
ΔE = 1×(-2060.95) + 1×(-1564.42) − 4×(-237.31) − 2×(-1294.84) ≈ -86 ± 30 kJ/mol

2 SmI3 + 3 Ca = 2 Sm + 3 CaI2
Formation energies (kJ/mol): SmI3 -586.5; Ca 0.0; Sm 0.0; CaI2 -537.3.
ΔE = 2×(0.0) + 3×(-537.3) − 2×(-586.5) − 3×(0.0) ≈ -439 ± 20 kJ/mol

HfI4 + LaI3: no products of lower energy found

Au2O3 + 3 Cu = 2 Au + 3 CuO
Formation energies (kJ/mol): Au2O3 -30.8; Cu 0.0; Au 0.0; CuO -155.3.
ΔE = 2×(0.0) + 3×(-155.3) − 1×(-30.8) − 3×(0.0) ≈ -435 ± 15 kJ/mol

2 CsCl + ThCl4 = Cs2ThCl6
Formation energies (kJ/mol): CsCl -444; ThCl4 -1201; Cs2ThCl6 -2164.
ΔE = 1×(-2164) − 2×(-444) − 1×(-1201) = -75 ± 6 kJ/mol


BaTe + Ca: no products of lower energy found
SnS + CaS: no products of lower energy found